## Crystal structures (calculated, from a machine-learned potential, ±0.03 eV/atom)

### Ba3Fe2TeO5
Space group P4/mmm (No. 123), 11 atoms in the conventional cell
Cell: a = 4.034 Å, c = 11.894 Å
Ba ×1; neighbours 12 O at 2.85–2.95 Å
Ba ×2; neighbours 4 O at 2.67 Å, 4 Te at 3.51 Å
Fe ×2; neighbours 5 O at 1.88–2.04 Å
Te ×1; neighbours 8 Ba at 3.51 Å
O ×4; neighbours 2 Fe at 2.04 Å, 4 Ba at 2.67–2.95 Å
O ×1; neighbours 2 Fe at 1.88 Å, 4 Ba at 2.85 Å
Volume 193.5 Å³ per formula unit, formation energy -2.324 eV/atom

### Ba3Fe2TiO9
Space group P6_3mc (No. 186), 30 atoms in the conventional cell
Cell: a = 5.661 Å, c = 13.834 Å
Ba ×2; neighbours 12 O at 2.75–2.96 Å
Ba ×2; neighbours 12 O at 2.81–2.98 Å
Ba ×2; neighbours 12 O at 2.84 Å
Ti ×2; neighbours 6 O at 1.87–2.07 Å, 1 Fe at 2.68 Å
Fe ×2; neighbours 6 O at 1.88 Å, 1 Ti at 2.68 Å
Fe ×2; neighbours 6 O at 2.02 Å
O ×6; neighbours 2 Fe at 1.88–2.03 Å, 4 Ba at 2.81–2.85 Å
O ×6; neighbours 1 Ti at 1.87 Å, 1 Fe at 2.02 Å, 4 Ba at 2.83–2.96 Å
O ×6; neighbours 1 Fe at 1.88 Å, 1 Ti at 2.07 Å, 4 Ba at 2.75–2.98 Å
Volume 192.0 Å³ per formula unit, formation energy -2.637 eV/atom